## Crystal structures (computed, ±0.03 eV/atom)

Ag2Eu2O5
Space group Cc (No. 9), 36 atoms in the conventional cell
Cell: a = 16.185 Å, b = 5.826 Å, c = 5.835 Å, β = 106.45 °
Eu ×4 at 0.8722 0.2442 0.6811
Eu ×4 at 0.1337 0.7491 0.3755
Ag ×4 at 0.2469 0.7715 0.9799
Ag ×4 at 0.9988 0.2633 0.2892
O ×4 at 0.1997 0.4729 0.6379
O ×4 at 0.7985 0.5360 0.8584
O ×4 at 0.8701 0.1216 0.0569
O ×4 at 0.1285 0.8768 0.7638
O ×4 at 0.0016 0.3371 0.6933
Volume 131.9 Å³ per formula unit, formation energy -1.775 eV/atom

AgEuO2
Space group P6_3/mmc (No. 194), 8 atoms in the conventional cell
Cell: a = 3.595 Å, c = 12.311 Å
Eu ×2 at 0.0000 0.0000 0.5000
Ag ×2 at 0.6667 0.3333 0.7500
O ×4 at 0.6667 0.3333 0.5839
Volume 68.9 Å³ per formula unit, formation energy -2.211 eV/atom

AgEuW2O8
Space group C2/m (No. 12), 48 atoms in the conventional cell
Cell: a = 9.968 Å, b = 10.771 Å, c = 7.247 Å, β = 127.31 °
Eu ×4 at 0.0000 0.6934 0.0000
Ag ×4 at 0.1905 0.5000 0.5158
W ×4 at 0.7073 0.5000 0.9696
W ×4 at 0.0000 0.8353 0.5000
O ×8 at 0.7239 0.6234 0.7540
O ×8 at 0.9490 0.7354 0.6423
O ×8 at 0.3270 0.3717 0.9102
O ×4 at 0.4789 0.5000 0.6618
O ×4 at 0.0606 0.5000 0.8660
Volume 154.7 Å³ per formula unit, formation energy -2.340 eV/atom